Relaxed crystal structures (computed, ±0.05 eV per atom)

### Tm3Sn
Space group P6_3/mmc (No. 194), 8 atoms in the conventional cell
Cell: a = 6.661 Å, c = 5.436 Å
Tm ×6 at 0.1693 0.3385 0.2500
Sn ×2 at 0.3333 0.6667 0.7500
Volume 104.4 Å³ per formula unit, formation energy -1.90 eV per formula unit

### Tm5Sn3
Space group P6_3/mcm (No. 193), 16 atoms in the conventional cell
Cell: a = 8.760 Å, c = 6.380 Å
Tm ×4 at 0.6667 0.3333 0.0000
Tm ×6 at 0.7612 0.7612 0.7500
Sn ×6 at 0.3955 0.3955 0.7500
Volume 212.0 Å³ per formula unit, formation energy -6.68 eV per formula unit

### TmSn3
Space group Amm2 (No. 38), 16 atoms in the conventional cell
Cell: a = 4.347 Å, b = 4.348 Å, c = 21.616 Å
Tm ×2 at 0.5000 0.5000 0.0185
Tm ×2 at 0.0000 0.5000 0.2907
Sn ×2 at 0.5000 0.5000 0.4020
Sn ×2 at 0.5000 0.0000 0.2651
Sn ×2 at 0.5000 0.0000 0.1303
Sn ×2 at 0.0000 0.0000 0.0237
Sn ×2 at 0.0000 0.5000 0.1419
Sn ×2 at 0.0000 0.0000 0.4021
Volume 102.1 Å³ per formula unit, formation energy -1.66 eV per formula unit

---

Relaxed crystal structure (±1.2 kcal/mol per atom)

TmZnSn
Space group P6_3/mmc (No. 194), 12 atoms in the conventional cell
Cell: a = 4.408 Å, c = 15.685 Å
Tm ×2 at 0.0000 0.0000 0.7500; neighbours 6 Zn at 2.90 Å, 6 Sn at 3.33 Å, 8 Tm at 3.92–4.41 Å
Tm ×2 at 0.0000 0.0000 0.5000; neighbours 6 Sn at 3.10 Å, 6 Zn at 3.58 Å, 8 Tm at 3.92–4.41 Å
Zn ×4 at 0.6667 0.3333 0.6607; neighbours 3 Sn at 2.65 Å, 1 Zn at 2.80 Å, 6 Tm at 2.90–3.58 Å
Sn ×4 at 0.6667 0.3333 0.1131; neighbours 3 Zn at 2.65 Å, 6 Tm at 3.10–3.33 Å
Volume 66.0 Å³ per formula unit, formation energy -45 kcal/mol
Same arrangement of atoms: LuZnSn, ErZnSn, NdAuSb, DyZnSn